# Crystal structures of Ca4SnS6 (computed, ±7 kJ/mol)

a) Cc, 296.7 Å³ per formula unit, relative energy 49.1 kJ/mol; a = 12.829 Å, b = 7.295 Å, c = 13.634 Å, β = 111.6 °
   Ca: 5 S at 2.66–3.29 Å
   Sn: 4 S at 2.33–2.42 Å
   S: 2 to 4 Ca at 2.66–3.29 Å, 0 to 1 Sn at 2.33–2.42 Å
b) R-3c, 243.3 Å³ per formula unit, relative energy 0.0 kJ/mol; a = 11.184 Å, c = 13.474 Å
   Ca: 6 to 8 S at 2.82–3.16 Å
   Sn: 6 S at 2.52 Å
   S: 1 Sn at 2.52 Å, 5 Ca at 2.82–3.16 Å


# Crystal structures of Na3CaSnP3O12 (±13 kJ/mol)

A) Cc, 254.8 Å³ per formula unit, energy above the lowest 41.2 kJ/mol
   Na: 6 to 8 O at 2.30–3.03 Å
   Ca: 6 O at 2.15–2.37 Å
   Sn: 6 O at 2.00–2.11 Å
   P: 4 O at 1.49–1.58 Å
   O: 1 P at 1.49–1.58 Å, 0 to 3 Na at 2.30–3.03 Å, 0 to 1 Ca at 2.15–2.37 Å, 0 to 1 Sn at 2.00–2.11 Å
B) Cc, 255.8 Å³ per formula unit, energy above the lowest 0.0 kJ/mol
   Na: 5 to 9 O at 2.20–2.99 Å
   Ca: 6 to 7 O at 2.19–2.73 Å
   Sn: 6 O at 2.00–2.09 Å
   P: 4 O at 1.49–1.59 Å
   O: 1 P at 1.49–1.59 Å, 1 to 3 Na at 2.20–2.99 Å, 0 to 1 Ca at 2.19–2.73 Å, 0 to 1 Sn at 2.00–2.09 Å


# Crystal structures of Ca3Sn4S11 (±7 meV/atom)

1) P1, 430.2 Å³ per formula unit, relative energy 0 meV/atom; a = 9.923 Å, b = 9.951 Å, c = 10.328 Å, α = 116.6 °, β = 95.6 °, γ = 103.8 °
   Ca: 6 to 8 S at 2.74–3.51 Å
   Sn: 4 to 6 S at 2.37–3.24 Å
   S: 1 to 3 Sn at 2.37–3.24 Å, 1 to 3 Ca at 2.74–3.51 Å, 0 to 1 S at 2.10 Å

2) P1, 439.4 Å³ per formula unit, relative energy 30 meV/atom; a = 8.987 Å, b = 10.121 Å, c = 10.342 Å, α = 101.5 °, β = 93.4 °, γ = 106.1 °
   Ca: 6 to 8 S at 2.73–3.58 Å
   Sn: 4 to 6 S at 2.39–3.36 Å
   S: 0 to 3 Sn at 2.39–3.36 Å, 1 to 3 Ca at 2.73–3.58 Å, 0 to 1 S at 2.06–2.16 Å


# Crystal structures of Ca3Sn2S7 (±1.9 kcal/mol)

a) P2_1, 273.4 Å³ per formula unit, energy above the lowest 19.9 kcal/mol
   Ca: 6 to 8 S at 2.75–3.45 Å
   Sn: 6 S at 2.46–2.64 Å
   S: 1 to 2 Sn at 2.46–2.64 Å, 2 to 3 Ca at 2.75–3.45 Å
b) Ima2, 313.8 Å³ per formula unit, energy above the lowest 0.0 kcal/mol
   Ca: 6 to 8 S at 2.75–3.30 Å
   Sn: 4 S at 2.32–2.46 Å
   S: 1 to 2 Sn at 2.32–2.46 Å, 2 to 3 Ca at 2.75–3.30 Å
c) Cmc2_1, 273.3 Å³ per formula unit, energy above the lowest 19.9 kcal/mol
   Ca: 6 to 8 S at 2.75–3.41 Å
   Sn: 6 S at 2.46–2.64 Å
   S: 1 to 2 Sn at 2.46–2.64 Å, 2 to 3 Ca at 2.75–3.41 Å
d) P2_1/c, 288.3 Å³ per formula unit, energy above the lowest 14.1 kcal/mol
   Ca: 6 to 7 S at 2.77–3.31 Å
   Sn: 4 to 5 S at 2.35–3.03 Å
   S: 1 to 2 Sn at 2.35–3.03 Å, 2 to 3 Ca at 2.77–3.31 Å


# Crystal structures of CaSnSiO5 (±5 kJ/mol)

A) C2/c, 96.4 Å³ per formula unit, energy above the lowest 0.0 kJ/mol
   Ca: 7 O at 2.22–2.72 Å
   Si: 4 O at 1.63 Å
   Sn: 6 O at 1.94–2.09 Å
   O: 0 to 1 Si at 1.63 Å, 1 to 2 Sn at 1.94–2.09 Å, 1 to 2 Ca at 2.22–2.72 Å
B) P-1, 96.4 Å³ per formula unit, energy above the lowest 0.0 kJ/mol
   Ca: 8 O at 2.22–3.11 Å
   Si: 4 O at 1.63 Å
   Sn: 6 O at 1.94–2.09 Å
   O: 1 to 2 Sn at 1.94–2.09 Å, 1 to 2 Ca at 2.22–3.11 Å, 0 to 1 Si at 1.63 Å


# Mixtures of solids and their lowest-energy products at 0 K

SnCl2 + Ca ⟶ Sn + CaCl2   -112 ± 1.8 kcal/mol
3 RuF4 + 4 Pr ⟶ 3 Ru + 4 PrF3   -1056 ± 9 kcal/mol
PuSe2 + Na2Se: no products of lower energy found
TlBr + BBr3: no products of lower energy found
LuN + LaN: no products of lower energy found
LaCl3 + Tb: no products of lower energy found